# Crystal structures of TmTe (computed, from a machine-learned potential, ±1.3 kJ/mol)

a) P6_3/mmc, 59.6 Å³ per formula unit, relative energy 28.0 kJ/mol
   Tm: 6 Te at 3.11 Å, 12 Tm at 4.22–4.57 Å
   Te: 6 Tm at 3.11 Å
b) Pm-3m, 51.7 Å³ per formula unit, relative energy 55.9 kJ/mol
   Tm: 8 Te at 3.23 Å, 6 Tm at 3.73 Å
   Te: 8 Tm at 3.23 Å
c) P6_3/mmc, 62.4 Å³ per formula unit, relative energy 11.8 kJ/mol
   Tm: 6 Te at 3.15 Å, 8 Tm at 3.76–4.38 Å
   Te: 6 Tm at 3.15 Å
d) Fm-3m, 61.9 Å³ per formula unit, relative energy 0.0 kJ/mol
   Tm: 6 Te at 3.14 Å, 12 Tm at 4.44 Å
   Te: 6 Tm at 3.14 Å


# Crystal structures of TmWClO4 (±5 kJ/mol)

1) C2/m, 117.9 Å³ per formula unit, energy above the lowest 0.9 kJ/mol
   Tm: 6 O at 2.25–2.59 Å, 2 Cl at 2.67–2.71 Å
   W: 4 O at 1.75–1.79 Å
   Cl: 2 Tm at 2.67–2.71 Å
   O: 1 W at 1.77 Å, 1 Tm at 2.26 Å
   O: 1 W at 1.79 Å, 2 Tm at 2.25–2.59 Å
   O: 1 W at 1.75 Å, 1 Tm at 2.27 Å
2) P-1, 118.5 Å³ per formula unit, energy above the lowest 0.0 kJ/mol
   Tm: 6 O at 2.24–3.14 Å, 2 Cl at 2.69 Å
   W: 4 O at 1.76–1.81 Å
   Cl: 2 Tm at 2.69 Å
   O: 1 W at 1.76 Å, 1 Tm at 2.24 Å
   O: 1 W at 1.77 Å, 1 Tm at 2.26 Å
   O: 1 W at 1.77 Å, 2 Tm at 2.24–3.14 Å
   O: 1 W at 1.81 Å, 2 Tm at 2.26–2.38 Å


# Crystal structures of U11Se20 (±5 kcal/mol)

A) P4, 766.8 Å³ per formula unit, energy above the lowest 0.0 kcal/mol
   U: 8 Se at 2.87–3.20 Å
   Se: 4 to 5 U at 2.87–3.20 Å
B) P4nc, 766.8 Å³ per formula unit, energy above the lowest 0.0 kcal/mol
   U: 8 Se at 2.87–3.19 Å
   Se: 4 to 5 U at 2.87–3.19 Å


# Crystal structures of U2CuSi3 (±0.9 kcal/mol)

1) Imm2, 109.6 Å³ per formula unit, relative energy 0.0 kcal/mol
   U: 10 Si at 3.01–3.10 Å, 2 Cu at 3.04 Å, 8 U at 3.82–4.13 Å
   U: 8 Si at 2.99–3.05 Å, 4 Cu at 3.10 Å, 8 U at 3.82–4.13 Å
   Cu: 3 Si at 2.27 Å, 6 U at 3.04–3.10 Å
   Si: 3 Si at 2.32–2.34 Å, 6 U at 3.01 Å
   Si: 2 Cu at 2.27 Å, 1 Si at 2.32 Å, 6 U at 3.05–3.10 Å
   Si: 1 Cu at 2.27 Å, 2 Si at 2.34 Å, 6 U at 2.99–3.06 Å
2) Pmm2, 109.3 Å³ per formula unit, relative energy 0.9 kcal/mol
   U: 10 Si at 3.02–3.09 Å, 2 Cu at 3.05 Å, 8 U at 3.88–4.08 Å
   U: 8 Si at 2.99–3.03 Å, 4 Cu at 3.08 Å, 8 U at 3.88–4.08 Å
   Cu: 3 Si at 2.27 Å, 6 U at 3.05–3.08 Å
   Si: 3 Si at 2.33–2.35 Å, 6 U at 2.99–3.02 Å
   Si: 2 Cu at 2.28 Å, 1 Si at 2.33 Å, 6 U at 3.03–3.09 Å
   Si: 1 Cu at 2.27 Å, 2 Si at 2.35 Å, 6 U at 3.01–3.02 Å